# MgVBr2O polymorphs (computed, from a machine-learned potential, ±3 kJ/mol)

A) C2/m, 101.8 Å³ per formula unit, relative energy 0.0 kJ/mol; a = 12.939 Å, b = 3.921 Å, c = 4.245 Å, β = 109.0 °
   Mg (0.000, 0.500, 0.500): 2 O at 1.96 Å, 4 Br at 2.77 Å
   V (0.500, 0.500, 0.000): 2 O at 2.12 Å, 4 Br at 2.65 Å
   Br (0.645, 0.000, 0.144): 2 V at 2.65 Å, 2 Mg at 2.77 Å
   O (0.500, 0.500, 0.500): 2 Mg at 1.96 Å, 2 V at 2.12 Å
B) Cm, 107.5 Å³ per formula unit, relative energy 85.1 kJ/mol; a = 12.471 Å, b = 3.774 Å, c = 4.705 Å, β = 103.9 °
   Mg (0.659, 0.000, 0.303): 1 O at 1.88 Å, 3 Br at 2.51–2.54 Å
   V (0.983, 0.000, 0.907): 2 O at 1.99 Å, 3 Br at 2.68–2.89 Å
   Br (0.860, 0.000, 0.302): 1 Mg at 2.51 Å, 2 V at 2.68–2.89 Å
   Br (0.666, 0.500, 0.669): 2 Mg at 2.54 Å, 1 V at 2.77 Å
   O (0.528, 0.000, 0.006): 1 Mg at 1.88 Å, 2 V at 1.99 Å
C) P1, 134.2 Å³ per formula unit, relative energy 202.7 kJ/mol; a = 3.654 Å, b = 3.910 Å, c = 9.747 Å, α = 78.9 °, β = 79.3 °, γ = 89.9 °
   Mg (0.253, 0.248, 0.503): 4 Br at 2.46–2.48 Å
   V (0.996, 0.973, 0.007): 2 O at 1.84 Å
   Br (0.173, 0.670, 0.666): 2 Mg at 2.48 Å
   Br (0.840, 0.328, 0.327): 2 Mg at 2.46 Å
   O (0.497, 0.032, 0.005): 2 V at 1.84 Å


# Median bond lengths in relaxed crystals

bond   neighbours  average length, median (Å)  average length, middle 80% (Å)  crystals  example
V–Br   6           2.62                        2.54–2.63                       8         VBr3
Nb–Br  6           2.56                        2.54–2.66                       7         CsNb4Br11
Ta–Br  6           2.61                        2.52–2.62                       21        Rb2AgTaBr6


# Relaxed crystal structures (±0.03 eV per atom)

MgVBr2O
Space group P1 (No. 1), 5 atoms in the conventional cell
Cell: a = 3.654 Å, b = 3.910 Å, c = 9.747 Å, α = 78.94 °, β = 79.29 °, γ = 89.92 °
Mg ×1 at 0.2531 0.2476 0.5029; neighbours 4 Br at 2.46–2.48 Å
V ×1 at 0.9964 0.9729 0.0065; neighbours 2 O at 1.84 Å
Br ×1 at 0.1733 0.6696 0.6661; neighbours 2 Mg at 2.48 Å
Br ×1 at 0.8400 0.3276 0.3274; neighbours 2 Mg at 2.46 Å
O ×1 at 0.4968 0.0323 0.0054; neighbours 2 V at 1.84 Å
Volume 134.2 Å³ per formula unit, formation energy −6.46 eV per formula unit

PbI2
Space group R-3m (No. 166), 18 atoms in the conventional cell
Cell: a = 4.517 Å, c = 41.779 Å
Pb ×6 at 0.0000 0.0000 0.5831; neighbours 6 I at 3.21 Å
I ×6 at 0.6667 0.3333 0.4619; neighbours 3 Pb at 3.22 Å
I ×6 at 0.6667 0.3333 0.6281; neighbours 3 Pb at 3.21 Å
Volume 123.0 Å³ per formula unit, formation energy −1.81 eV per formula unit

Cu9Se4Cl6O14
Space group P2_1/c (No. 14), 66 atoms in the conventional cell
Cell: a = 12.850 Å, b = 6.260 Å, c = 14.879 Å, β = 119.96 °
Cu ×4 at 0.9082 0.4672 0.3819; neighbours 4 O at 1.91–2.00 Å
Cu ×4 at 0.7297 0.0202 0.2827; neighbours 2 O at 1.94–1.97 Å, 2 Cl at 2.22–2.27 Å
Cu ×4 at 0.7879 0.0129 0.6184; neighbours 4 O at 1.94–2.11 Å, 1 Cl at 2.28 Å
Cu ×4 at 0.0000 0.7573 0.7498; neighbours 4 O at 1.91–2.00 Å, 2 Cl at 2.76–2.85 Å
Cu ×2 at 0.5000 0.0000 0.5000; neighbours 2 O at 1.90 Å, 2 Cl at 2.32 Å
Se ×4 at 0.2008 0.0043 0.9619; neighbours 3 O at 1.69–1.70 Å
Se ×4 at 0.6354 0.9782 0.7471; neighbours 3 O at 1.68–1.73 Å
Cl ×4 at 0.6423 0.0344 0.4480; neighbours 2 Cu at 2.28–2.32 Å
Cl ×4 at 0.0668 0.9956 0.6310; neighbours 3 Cu at 2.27–2.85 Å
Cl ×4 at 0.5469 0.4538 0.6454; neighbours 1 Cu at 2.22 Å
O ×4 at 0.2539 0.6697 0.6911; neighbours 1 Se at 1.73 Å, 2 Cu at 1.97–2.00 Å
O ×4 at 0.1643 0.6870 0.3701; neighbours 1 Se at 1.70 Å, 2 Cu at 1.96–2.00 Å
O ×4 at 0.9213 0.4936 0.2601; neighbours 4 Cu at 1.91–1.94 Å
O ×4 at 0.3645 0.4535 0.8669; neighbours 1 Se at 1.70 Å, 2 Cu at 1.90–2.11 Å
O ×4 at 0.9180 0.0215 0.0178; neighbours 1 Se at 1.70 Å, 2 Cu at 1.96–2.00 Å
O ×4 at 0.7296 0.7794 0.8164; neighbours 1 Se at 1.68 Å, 1 Cu at 1.94 Å
O ×4 at 0.1569 0.2151 0.8806; neighbours 1 Se at 1.69 Å, 2 Cu at 1.99 Å
Volume 518.5 Å³ per formula unit, formation energy −28.64 eV per formula unit

MgCr2Fe3VP6O24
Space group P1 (No. 1), 37 atoms in the conventional cell
Cell: a = 8.415 Å, b = 8.505 Å, c = 8.528 Å, α = 118.92 °, β = 90.98 °, γ = 119.41 °
Mg ×1 at 0.2586 0.4994 0.7523; neighbours 6 O at 1.97–2.07 Å
V ×1 at 0.1262 0.7371 0.8676; neighbours 6 O at 1.90–2.04 Å
Cr ×1 at 0.9991 0.0178 0.0124; neighbours 6 O at 2.11–2.41 Å
Cr ×1 at 0.5051 0.9907 0.4958; neighbours 6 O at 2.00–2.11 Å
Fe ×1 at 0.6440 0.6943 0.3448; neighbours 6 O at 1.90–2.26 Å
Fe ×1 at 0.8549 0.2971 0.1467; neighbours 6 O at 1.89–2.09 Å
Fe ×1 at 0.3656 0.2488 0.6211; neighbours 6 O at 2.02–2.29 Å
P ×1 at 0.2558 0.5190 0.4606; neighbours 4 O at 1.51–1.55 Å
P ×1 at 0.9491 0.2046 0.7509; neighbours 4 O at 1.53 Å
P ×1 at 0.5516 0.8075 0.0577; neighbours 4 O at 1.52–1.55 Å
P ×1 at 0.4547 0.2019 0.9537; neighbours 4 O at 1.50–1.56 Å
P ×1 at 0.0394 0.7877 0.2459; neighbours 4 O at 1.50–1.56 Å
P ×1 at 0.7476 0.4801 0.5307; neighbours 4 O at 1.50–1.56 Å
O ×1 at 0.1157 0.1941 0.6924; neighbours 1 P at 1.53 Å, 1 Mg at 2.02 Å, 1 Fe at 2.09 Å
O ×1 at 0.5066 0.5884 0.8959; neighbours 1 P at 1.52 Å, 1 Mg at 1.97 Å, 1 Fe at 2.29 Å
O ×1 at 0.3123 0.3973 0.5076; neighbours 1 P at 1.53 Å, 1 Mg at 1.99 Å, 1 Fe at 2.11 Å
O ×1 at 0.1049 0.3576 0.2644; neighbours 1 P at 1.51 Å, 1 Fe at 2.02 Å, 1 Cr at 2.27 Å
O ×1 at 0.1983 0.6294 0.6299; neighbours 1 P at 1.54 Å, 1 V at 2.03 Å, 1 Mg at 2.05 Å
O ×1 at 0.4266 0.7073 0.4581; neighbours 1 P at 1.55 Å, 1 Cr at 2.01 Å, 1 Fe at 2.11 Å
O ×1 at 0.9280 0.1635 0.9081; neighbours 1 P at 1.53 Å, 1 Fe at 2.07 Å, 1 Cr at 2.11 Å
O ×1 at 0.7543 0.0378 0.5875; neighbours 1 P at 1.54 Å, 1 Cr at 2.00 Å, 1 Fe at 2.26 Å
O ×1 at 0.5939 0.1679 0.0208; neighbours 1 P at 1.50 Å, 1 Fe at 1.90 Å
O ×1 at 0.5528 0.8331 0.2508; neighbours 1 P at 1.55 Å, 1 Cr at 2.04 Å, 1 Fe at 2.10 Å
O ×1 at 0.2437 0.0381 0.9326; neighbours 1 P at 1.56 Å, 1 V at 1.99 Å, 1 Cr at 2.13 Å
O ×1 at 0.9677 0.5521 0.1457; neighbours 1 P at 1.50 Å, 1 Fe at 1.90 Å
O ×1 at 0.0098 0.4338 0.8113; neighbours 1 P at 1.54 Å, 1 Mg at 2.03 Å, 1 V at 2.04 Å
O ×1 at 0.7516 0.9876 0.0846; neighbours 1 P at 1.53 Å, 1 Fe at 2.09 Å, 1 Cr at 2.11 Å
O ×1 at 0.4588 0.1510 0.7523; neighbours 1 P at 1.56 Å, 1 Fe at 2.02 Å, 1 Cr at 2.11 Å
O ×1 at 0.3773 0.8071 0.9969; neighbours 1 P at 1.54 Å, 1 V at 2.02 Å, 1 Mg at 2.07 Å
O ×1 at 0.2430 0.9296 0.3949; neighbours 1 P at 1.56 Å, 1 Cr at 2.06 Å, 1 Fe at 2.07 Å
O ×1 at 0.0600 0.8548 0.1027; neighbours 1 P at 1.56 Å, 1 V at 1.99 Å, 1 Cr at 2.12 Å
O ×1 at 0.5933 0.2786 0.5297; neighbours 1 P at 1.56 Å, 1 Fe at 2.03 Å, 1 Cr at 2.04 Å
O ×1 at 0.8466 0.4063 0.3971; neighbours 1 P at 1.50 Å, 1 Fe at 1.89 Å
O ×1 at 0.8900 0.6630 0.7370; neighbours 1 P at 1.55 Å, 1 V at 1.90 Å, 1 Cr at 2.41 Å
O ×1 at 0.6612 0.5751 0.4789; neighbours 1 P at 1.51 Å, 1 Fe at 1.90 Å
O ×1 at 0.5019 0.4283 0.0939; neighbours 1 P at 1.52 Å, 1 Fe at 1.92 Å
O ×1 at 0.9002 0.8322 0.3367; neighbours 1 P at 1.52 Å, 1 Fe at 1.91 Å
Volume 438.7 Å³ per formula unit, formation energy −86.00 eV per formula unit


# Mixtures of solids and their lowest-energy products at 0 K

WBr6 + KBr: no products of lower energy found
MnS + Be → Mn + BeS   -0.41 ± 0.1 eV
Er2Se3 + Lu → 2 ErSe + LuSe   -0.82 ± 0.2 eV
Cs2Te + Sm → 2 Cs + SmTe   -0.11 ± 0.15 eV
SmF3 + IrF3: no products of lower energy found
CuS + Bi2S3: no products of lower energy found
TiI4 + 2 CsI → Cs2TiI6   -0.47 ± 0.07 eV
TiBr4 + MgBr2: no products of lower energy found


# Relaxed crystal structure (±0.03 eV/atom)

WBr6
Space group R-3 (No. 148), 21 atoms in the conventional cell
Cell: a = 6.307 Å, c = 17.388 Å
W ×3 at 0.0000 0.0000 0.0000
Br ×18 at 0.3367 0.9855 0.7478
Volume 199.7 Å³ per formula unit, formation energy -0.440 eV/atom


# Relaxed crystal structure (±0.03 eV per atom)

### Fe3WC15PBrO15
Space group P2_1/c (No. 14), 144 atoms in the conventional cell
Cell: a = 8.967 Å, b = 27.995 Å, c = 12.679 Å, β = 134.53 °
Fe ×4; neighbours 3 C at 1.76–1.83 Å, 1 P at 2.24 Å, 1 Br at 2.43 Å, 1 Fe at 2.54 Å
Fe ×4; neighbours 3 C at 1.77–1.82 Å, 1 P at 2.23 Å, 1 Br at 2.41 Å, 1 Fe at 2.54 Å
Fe ×4; neighbours 4 C at 1.79–1.84 Å, 1 P at 2.25 Å, 1 W at 2.97 Å
P ×4; neighbours 3 Fe at 2.23–2.25 Å, 1 W at 2.61 Å
W ×4; neighbours 5 C at 2.01–2.07 Å, 1 P at 2.61 Å, 1 Fe at 2.97 Å
C ×4; neighbours 1 O at 1.14 Å, 1 W at 2.06 Å
C ×4; neighbours 1 O at 1.14 Å, 1 Fe at 1.82 Å
C ×4; neighbours 1 O at 1.14 Å, 1 Fe at 1.81 Å
C ×4; neighbours 1 O at 1.15 Å, 1 Fe at 1.77 Å
C ×4; neighbours 1 O at 1.14 Å, 1 Fe at 1.84 Å
C ×4; neighbours 1 O at 1.14 Å, 1 Fe at 1.80 Å
C ×4; neighbours 1 O at 1.15 Å, 1 W at 2.01 Å
C ×4; neighbours 1 O at 1.15 Å, 1 Fe at 1.76 Å
C ×4; neighbours 1 O at 1.15 Å, 1 W at 2.04 Å
C ×4; neighbours 1 O at 1.14 Å, 1 Fe at 1.83 Å
C ×4; neighbours 1 O at 1.14 Å, 1 W at 2.07 Å
C ×4; neighbours 1 O at 1.14 Å, 1 Fe at 1.79 Å
C ×4; neighbours 1 O at 1.14 Å, 1 Fe at 1.83 Å
C ×4; neighbours 1 O at 1.14 Å, 1 Fe at 1.82 Å
C ×4; neighbours 1 O at 1.14 Å, 1 W at 2.05 Å
Br ×4; neighbours 2 Fe at 2.41–2.43 Å
O ×4; neighbours 1 C at 1.14 Å
O ×4; neighbours 1 C at 1.14 Å
O ×4; neighbours 1 C at 1.14 Å
O ×4; neighbours 1 C at 1.14 Å
O ×4; neighbours 1 C at 1.15 Å
O ×4; neighbours 1 C at 1.14 Å
O ×4; neighbours 1 C at 1.15 Å
O ×4; neighbours 1 C at 1.14 Å
O ×4; neighbours 1 C at 1.15 Å
O ×4; neighbours 1 C at 1.14 Å
O ×4; neighbours 1 C at 1.14 Å
O ×4; neighbours 1 C at 1.14 Å
O ×4; neighbours 1 C at 1.14 Å
O ×4; neighbours 1 C at 1.15 Å
O ×4; neighbours 1 C at 1.14 Å
Volume 567.3 Å³ per formula unit, formation energy -26.32 eV per formula unit